## Relaxed crystal structure (computed, ±0.7 kcal/mol per atom)

Mg3Al12FeB4Si4O36
Space group Pm (No. 6), 60 atoms in the conventional cell
Cell: a = 10.310 Å, b = 5.742 Å, c = 10.952 Å, β = 90.16 °
Mg ×1; neighbours 5 O at 1.94–2.16 Å
Mg ×1; neighbours 5 O at 1.94–2.16 Å
Mg ×1; neighbours 5 O at 1.94–2.17 Å
Al ×2; neighbours 6 O at 1.87–1.90 Å
Al ×2; neighbours 6 O at 1.88–1.90 Å
Al ×1; neighbours 5 O at 1.80–1.92 Å
Al ×1; neighbours 5 O at 1.79–1.91 Å
Al ×1; neighbours 5 O at 1.79–1.92 Å
Al ×1; neighbours 5 O at 1.80–1.93 Å
Al ×2; neighbours 6 O at 1.87–1.96 Å
Al ×2; neighbours 6 O at 1.86–1.97 Å
Fe ×1; neighbours 5 O at 2.00–2.19 Å
Si ×1; neighbours 4 O at 1.61–1.66 Å
Si ×1; neighbours 4 O at 1.61–1.66 Å
Si ×1; neighbours 4 O at 1.61–1.66 Å
Si ×1; neighbours 4 O at 1.61–1.66 Å
B ×1; neighbours 3 O at 1.34–1.37 Å
B ×1; neighbours 3 O at 1.34–1.37 Å
B ×1; neighbours 3 O at 1.34–1.37 Å
B ×1; neighbours 3 O at 1.34–1.37 Å
O ×1; neighbours 3 Al at 1.87–1.93 Å, 1 Mg at 2.04 Å
O ×1; neighbours 3 Al at 1.87–1.92 Å, 1 Mg at 2.03 Å
O ×1; neighbours 3 Al at 1.87–1.91 Å, 1 Mg at 2.04 Å
O ×1; neighbours 3 Al at 1.86–1.92 Å, 1 Fe at 2.09 Å
O ×2; neighbours 1 B at 1.37 Å, 2 Al at 1.85–1.88 Å
O ×2; neighbours 1 B at 1.37 Å, 2 Al at 1.86–1.88 Å
O ×2; neighbours 1 B at 1.37 Å, 2 Al at 1.85–1.88 Å
O ×2; neighbours 1 B at 1.37 Å, 2 Al at 1.85–1.88 Å
O ×1; neighbours 1 Si at 1.66 Å, 1 Al at 1.82 Å, 1 Fe at 2.02 Å
O ×1; neighbours 1 Si at 1.66 Å, 1 Al at 1.82 Å, 1 Mg at 2.03 Å
O ×1; neighbours 1 Si at 1.66 Å, 1 Al at 1.82 Å, 1 Mg at 2.03 Å
O ×1; neighbours 1 Si at 1.66 Å, 1 Al at 1.82 Å, 1 Mg at 2.02 Å
O ×1; neighbours 3 Al at 1.79–1.90 Å, 1 Fe at 2.19 Å
O ×1; neighbours 3 Al at 1.80–1.90 Å, 1 Mg at 2.16 Å
O ×1; neighbours 3 Al at 1.80–1.90 Å, 1 Mg at 2.16 Å
O ×1; neighbours 3 Al at 1.79–1.90 Å, 1 Mg at 2.17 Å
O ×1; neighbours 1 Si at 1.62 Å, 2 Al at 1.96 Å
O ×1; neighbours 1 Si at 1.62 Å, 2 Al at 1.96 Å
O ×1; neighbours 1 Si at 1.63 Å, 2 Al at 1.96 Å
O ×1; neighbours 1 Si at 1.62 Å, 2 Al at 1.97 Å
O ×1; neighbours 1 B at 1.34 Å, 2 Al at 1.90 Å
O ×1; neighbours 1 B at 1.34 Å, 2 Al at 1.90 Å
O ×1; neighbours 1 B at 1.34 Å, 2 Al at 1.90 Å
O ×1; neighbours 1 B at 1.34 Å, 2 Al at 1.90 Å
O ×2; neighbours 1 Si at 1.61 Å, 1 Al at 1.87 Å, 1 Fe at 2.00 Å
O ×2; neighbours 1 Si at 1.61 Å, 1 Al at 1.88 Å, 1 Mg at 1.94 Å
O ×2; neighbours 1 Si at 1.61 Å, 1 Al at 1.87 Å, 1 Mg at 1.94 Å
O ×2; neighbours 1 Si at 1.61 Å, 1 Al at 1.88 Å, 1 Mg at 1.94 Å
Volume 648.4 Å³ per formula unit, formation energy −4480 kcal/mol